Relaxed crystal structures (computed, ±5 kJ/mol per atom)

### CePdZn
Space group Pnma (No. 62), 12 atoms in the conventional cell
Cell: a = 6.993 Å, b = 4.387 Å, c = 8.024 Å
Ce ×4 at 0.0343 0.7500 0.1926
Zn ×4 at 0.6483 0.7500 0.9322
Pd ×4 at 0.2351 0.2500 0.3910
Volume 61.5 Å³ per formula unit, formation energy -211 kJ/mol

### Gd2Mo3O12
Space group P-42_1m (No. 113), 34 atoms in the conventional cell
Cell: a = 7.394 Å, c = 10.638 Å
Gd ×4 at 0.1859 0.6859 0.7613
Mo ×4 at 0.2071 0.7071 0.1445
Mo ×2 at 0.0000 0.0000 0.5000
O ×4 at 0.1945 0.6945 0.9805
O ×4 at 0.6267 0.1267 0.1893
O ×8 at 0.7751 0.0030 0.7960
O ×8 at 0.8094 0.9631 0.4043
Volume 290.8 Å³ per formula unit, formation energy -4273 kJ/mol

### CsNbS2O9
Space group Pnma (No. 62), 52 atoms in the conventional cell
Cell: a = 17.386 Å, b = 5.195 Å, c = 8.788 Å
Cs ×4 at 0.5676 0.7500 0.1465
Nb ×4 at 0.8137 0.7500 0.0605
S ×4 at 0.8007 0.7500 0.4558
S ×4 at 0.9331 0.2500 0.1253
O ×8 at 0.7275 0.4803 0.0424
O ×8 at 0.8794 0.4770 0.1495
O ×4 at 0.7647 0.7500 0.3063
O ×4 at 0.9617 0.2500 0.9732
O ×4 at 0.9877 0.2500 0.2473
O ×4 at 0.8831 0.7500 0.4568
O ×4 at 0.6555 0.2500 0.3777
Volume 198.4 Å³ per formula unit, formation energy -2563 kJ/mol

### KCu4Se3
Space group P4/mmm (No. 123), 8 atoms in the conventional cell
Cell: a = 3.958 Å, c = 9.758 Å
K ×1 at 0.0000 0.0000 0.5000
Cu ×4 at 0.0000 0.5000 0.1620
Se ×2 at 0.5000 0.5000 0.3045
Se ×1 at 0.0000 0.0000 0.0000
Volume 152.8 Å³ per formula unit, formation energy -389 kJ/mol

### MnPd2Cu
Space group Fm-3m (No. 225), 16 atoms in the conventional cell
Cell: a = 6.060 Å
Mn ×4 at 0.5000 0.5000 0.0000
Cu ×4 at 0.0000 0.5000 0.0000
Pd ×8 at 0.2500 0.2500 0.2500
Volume 55.6 Å³ per formula unit, formation energy -143 kJ/mol

### MoP
Space group Fm-3m (No. 225), 8 atoms in the conventional cell
Cell: a = 4.930 Å
Mo ×4 at 0.5000 0.5000 0.5000
P ×4 at 0.0000 0.0000 0.0000
Volume 30.0 Å³ per formula unit, formation energy 1 kJ/mol


Relaxed crystal structure (±3 kJ/mol per atom)

Cu2SnSe3
Space group Cc (No. 9), 48 atoms in the conventional cell
Cell: a = 6.939 Å, b = 12.034 Å, c = 13.349 Å, β = 99.73 °
Cu ×4 at 0.0033 0.0838 0.2576; neighbours 4 Se at 2.40–2.45 Å
Cu ×4 at 0.9865 0.2463 0.7593; neighbours 4 Se at 2.40–2.46 Å
Cu ×4 at 0.7339 0.4211 0.5090; neighbours 4 Se at 2.39–2.46 Å
Cu ×4 at 0.7440 0.0882 0.5091; neighbours 4 Se at 2.39–2.45 Å
Sn ×4 at 0.2496 0.2428 0.4993; neighbours 4 Se at 2.51–2.62 Å
Sn ×4 at 0.0024 0.4254 0.2503; neighbours 4 Se at 2.51–2.61 Å
Se ×4 at 0.0425 0.0771 0.4395; neighbours 3 Cu at 2.39–2.41 Å, 1 Sn at 2.51 Å
Se ×4 at 0.0495 0.4238 0.4484; neighbours 2 Cu at 2.45 Å, 2 Sn at 2.61 Å
Se ×4 at 0.3014 0.2550 0.6978; neighbours 2 Cu at 2.45–2.46 Å, 2 Sn at 2.61 Å
Se ×4 at 0.5751 0.2526 0.4414; neighbours 3 Cu at 2.40 Å, 1 Sn at 2.51 Å
Se ×4 at 0.3024 0.0939 0.1904; neighbours 3 Cu at 2.39 Å, 1 Sn at 2.51 Å
Se ×4 at 0.3262 0.4205 0.1906; neighbours 3 Cu at 2.39 Å, 1 Sn at 2.51 Å
Volume 137.3 Å³ per formula unit, formation energy -231 kJ/mol